Relaxed crystal structures (computed, ±1.2 kcal/mol per atom)

### BeYSc
Space group I4mm (No. 107), 6 atoms in the conventional cell
Cell: a = 3.329 Å, c = 11.608 Å
Y ×2 at 0.0000 0.0000 0.0244; neighbours 4 Be at 2.96 Å, 5 Sc at 3.16–3.54 Å, 8 Y at 3.33–4.71 Å
Sc ×2 at 0.5000 0.5000 0.7968; neighbours 4 Be at 2.72 Å, 5 Y at 3.16–3.54 Å, 4 Sc at 3.33 Å
Be ×2 at 0.0000 0.0000 0.6789; neighbours 4 Sc at 2.72 Å, 4 Y at 2.96 Å
Volume 64.3 Å³ per formula unit, formation energy 0 kcal/mol

### BeTcSe
Space group F-43m (No. 216), 12 atoms in the conventional cell
Cell: a = 5.476 Å
Be ×4 at 0.7500 0.2500 0.2500; neighbours 4 Se at 2.37 Å
Tc ×4 at 0.0000 0.0000 0.5000; neighbours 6 Se at 2.74 Å
Se ×4 at 0.5000 0.0000 0.5000; neighbours 4 Be at 2.37 Å, 6 Tc at 2.74 Å
Volume 41.0 Å³ per formula unit, formation energy 39 kcal/mol

### Be2Si
Space group Fm-3m (No. 225), 12 atoms in the conventional cell
Cell: a = 5.275 Å
Be ×8 at 0.7500 0.7500 0.7500; neighbours 4 Si at 2.28 Å
Si ×4 at 0.5000 0.5000 0.0000; neighbours 8 Be at 2.28 Å
Volume 36.7 Å³ per formula unit, formation energy 16 kcal/mol
Same arrangement of atoms: ZrO2, Li2N, ScH2, Rb2O

### SrBeSi
Space group P-6m2 (No. 187), 3 atoms in the conventional cell
Cell: a = 4.009 Å, c = 4.581 Å
Sr ×1 at 0.3333 0.6667 0.5000; neighbours 6 Si at 3.26 Å, 6 Be at 3.26 Å, 8 Sr at 4.01–4.58 Å
Be ×1 at 0.6667 0.3333 0.0000; neighbours 3 Si at 2.31 Å, 6 Sr at 3.26 Å
Si ×1 at 0.0000 0.0000 0.0000; neighbours 3 Be at 2.31 Å, 6 Sr at 3.26 Å
Volume 63.8 Å³ per formula unit, formation energy −22 kcal/mol
Same arrangement of atoms: SrPtP, BaAuSi, BaGaSi

### Be13Sm
Space group Fm-3c (No. 226), 112 atoms in the conventional cell
Cell: a = 10.227 Å
Sm ×8 at 0.7500 0.7500 0.7500; neighbours 24 Be at 3.01 Å
Be ×8 at 0.5000 0.0000 0.0000; neighbours 12 Be at 2.14 Å
Be ×96 at 0.5000 0.6134 0.6762; neighbours 10 Be at 2.14–2.32 Å, 2 Sm at 3.01 Å
Volume 133.7 Å³ per formula unit, formation energy −60 kcal/mol
Same arrangement of atoms: Be13Dy, Be13Tb, Be13U, Be13La

### SrBe13
Space group Fm-3c (No. 226), 112 atoms in the conventional cell
Cell: a = 10.385 Å
Sr ×8 at 0.7500 0.2500 0.2500; neighbours 24 Be at 3.07 Å
Be ×8 at 0.0000 0.0000 0.5000; neighbours 12 Be at 2.15 Å
Be ×96 at 0.6103 0.0000 0.1757; neighbours 10 Be at 2.15–2.32 Å, 2 Sr at 3.07 Å
Volume 140.0 Å³ per formula unit, formation energy −17 kcal/mol
Same arrangement of atoms: Be13Eu, Be13Zr, RbZn13, Be13U

### BeTa4
Space group I4_1/amd (No. 141), 20 atoms in the conventional cell, origin choice 2
Cell: a = 7.437 Å, c = 6.056 Å
Ta ×16 at 0.0000 0.5497 0.7764; neighbours 2 Be at 2.31–2.58 Å, 13 Ta at 2.79–3.73 Å
Be ×4 at 0.5000 0.2500 0.6250; neighbours 8 Ta at 2.31–2.58 Å
Volume 83.7 Å³ per formula unit, formation energy 30 kcal/mol

### Be17Ta2
Space group R-3m (No. 166), 57 atoms in the conventional cell
Cell: a = 7.343 Å, c = 10.655 Å
Ta ×6 at 0.6667 0.3333 0.1738; neighbours 19 Be at 2.57–2.81 Å, 4 Ta at 3.40–4.24 Å
Be ×6 at 0.6667 0.3333 0.9326; neighbours 7 Be at 2.12–2.31 Å, 1 Ta at 2.57 Å
Be ×9 at 0.8333 0.6667 0.6667; neighbours 10 Be at 2.09–2.24 Å, 2 Ta at 2.81 Å
Be ×18 at 0.6667 0.0382 0.8333; neighbours 8 Be at 2.09–2.24 Å, 2 Ta at 2.60 Å
Be ×18 at 0.3276 0.1638 0.0111; neighbours 9 Be at 2.10–2.31 Å, 3 Ta at 2.62–2.77 Å
Volume 165.8 Å³ per formula unit, formation energy −81 kcal/mol

---

Relaxed crystal structure

### Be2Ta
Space group Fd-3m (No. 227), 24 atoms in the conventional cell
Cell: a = 6.498 Å
Ta ×8; neighbours 12 Be at 2.69 Å, 4 Ta at 2.81 Å
Be ×16; neighbours 6 Be at 2.30 Å, 6 Ta at 2.69 Å
Volume 34.3 Å³ per formula unit, formation energy -15 kcal/mol